## Tb2Ti2O7 polymorphs (calculated, ±7 meV/atom)

A) P2_1, 128.2 Å³ per formula unit, energy above the lowest 0 meV/atom
   Tb: 7 to 10 O at 2.23–3.17 Å
   Ti: 6 O at 1.76–2.29 Å
   O: 1 to 2 Ti at 1.76–2.29 Å, 2 to 3 Tb at 2.23–3.17 Å
B) Fd-3m, 128.6 Å³ per formula unit, energy above the lowest 12 meV/atom
   Tb: 8 O at 2.19–2.48 Å
   Ti: 6 O at 1.96 Å
   O: 2 to 4 Tb at 2.19–2.48 Å, 0 to 2 Ti at 1.96 Å
C) P4_12_12, 150.7 Å³ per formula unit, energy above the lowest 83 meV/atom
   Tb: 7 O at 2.23–2.51 Å
   Ti: 5 O at 1.84–2.35 Å
   O: 1 to 2 Ti at 1.84–2.35 Å, 0 to 3 Tb at 2.23–2.51 Å

## Relaxed crystal structure (±0.7 kcal/mol per atom)

### TlTbSe2
Space group R-3m (No. 166), 12 atoms in the conventional cell
Cell: a = 4.145 Å, c = 22.957 Å
Tb ×3 at 0.0000 0.0000 0.0000
Tl ×3 at 0.3333 0.6667 0.1667
Se ×6 at 0.6667 0.3333 0.0691
Volume 113.8 Å³ per formula unit, formation energy -141 kcal/mol

## Tb5Tl3 polymorphs (±1.2 kcal/mol)

a) I4/mcm, 222.1 Å³ per formula unit, energy above the lowest 0.0 kcal/mol; a = 12.128 Å, c = 6.041 Å
   Tb (0.719, 0.582, 0.500): 6 Tl at 3.18–3.48 Å, 9 Tb at 3.40–4.02 Å
   Tb (0.000, 0.500, 0.250): 10 Tb at 3.02–3.86 Å, 4 Tl at 3.16 Å
   Tl (0.162, 0.662, 0.500): 10 Tb at 3.16–3.48 Å
   Tl (0.500, 0.500, 0.250): 2 Tl at 3.02 Å, 8 Tb at 3.22 Å

b) I4/mcm, 227.0 Å³ per formula unit, energy above the lowest 4.3 kcal/mol; a = 8.044 Å, c = 14.030 Å
   Tb (0.000, 0.000, 0.500): 6 Tl at 3.13–3.51 Å, 8 Tb at 3.69 Å
   Tb (0.662, 0.162, 0.348): 5 Tl at 3.15–3.31 Å, 11 Tb at 3.40–4.27 Å
   Tl (0.000, 0.000, 0.250): 10 Tb at 3.31–3.51 Å
   Tl (0.866, 0.366, 0.500): 1 Tl at 3.05 Å, 8 Tb at 3.13–3.21 Å

c) P6_3/mcm, 229.4 Å³ per formula unit, energy above the lowest 2.5 kcal/mol; a = 9.002 Å, c = 6.537 Å
   Tb (0.333, 0.667, 0.000): 6 Tl at 3.20 Å, 8 Tb at 3.27–3.86 Å
   Tb (0.240, 0.000, 0.250): 5 Tl at 3.13–3.57 Å, 10 Tb at 3.74–3.92 Å
   Tl (0.602, 0.000, 0.250): 9 Tb at 3.13–3.57 Å

## MgTb2V2O8 polymorphs (±8 kJ/mol)

1) C2, 172.1 Å³ per formula unit, energy above the lowest 6.3 kJ/mol
   Tb: 8 O at 2.25–2.55 Å
   Mg: 4 O at 1.93–1.95 Å
   V: 4 O at 1.73–1.89 Å
   O: 1 V at 1.73–1.89 Å, 2 Tb at 2.25–2.55 Å, 0 to 1 Mg at 1.93–1.95 Å

2) C2, 168.4 Å³ per formula unit, energy above the lowest 0.0 kJ/mol
   Tb: 8 O at 2.27–2.78 Å
   Mg: 6 O at 1.95–2.31 Å
   V: 4 O at 1.72–1.86 Å
   O: 1 V at 1.72–1.86 Å, 2 Tb at 2.27–2.78 Å, 0 to 1 Mg at 1.95–2.31 Å